PrNi2Sb2 polymorphs (computed, from a machine-learned potential, ±0.8 kcal/mol)

1) P4/nmm, 97.4 Å³ per formula unit, energy above the lowest 0.0 kcal/mol; a = 4.438 Å, c = 9.891 Å; origin choice 2
   Pr (0.250, 0.250, 0.241): 9 Ni at 3.26–3.77 Å, 9 Sb at 3.33–3.64 Å, 4 Pr at 4.44 Å
   Ni (0.250, 0.750, 0.000): 4 Sb at 2.55 Å, 4 Pr at 3.26 Å
   Ni (0.250, 0.250, 0.622): 5 Sb at 2.49–2.52 Å, 5 Pr at 3.42–3.77 Å
   Sb (0.250, 0.750, 0.500): 4 Ni at 2.52 Å, 4 Sb at 3.14 Å, 4 Pr at 3.39 Å
   Sb (0.250, 0.250, 0.873): 5 Ni at 2.49–2.55 Å, 5 Pr at 3.33–3.64 Å
2) I4/mmm, 98.7 Å³ per formula unit, energy above the lowest 4.6 kcal/mol; a = 4.323 Å, c = 10.564 Å
   Pr (0.500, 0.500, 0.500): 10 Sb at 3.37–3.86 Å, 8 Ni at 3.41 Å, 4 Pr at 4.32 Å
   Ni (0.000, 0.500, 0.750): 4 Sb at 2.48 Å, 4 Ni at 3.06 Å, 4 Pr at 3.41 Å
   Sb (0.500, 0.500, 0.865): 4 Ni at 2.48 Å, 1 Sb at 2.85 Å, 5 Pr at 3.37–3.86 Å

---

Relaxed crystal structure (±0.05 eV/atom)

Pr2MnSb3
Space group R-3m (No. 166), 18 atoms in the conventional cell
Cell: a = 4.282 Å, c = 32.085 Å
Pr ×6 at 0.6667 0.3333 0.2256; neighbours 6 Sb at 3.11–3.21 Å, 1 Mn at 3.46 Å, 9 Pr at 4.28–4.52 Å
Mn ×3 at 0.6667 0.3333 0.3333; neighbours 6 Sb at 2.85 Å, 2 Pr at 3.46 Å
Sb ×6 at 0.3333 0.6667 0.3774; neighbours 3 Mn at 2.85 Å, 3 Pr at 3.21 Å
Sb ×3 at 0.3333 0.6667 0.1667; neighbours 6 Pr at 3.11 Å
Volume 169.8 Å³ per formula unit, formation energy −0.904 eV/atom